Crystal structures (calculated, machine-learned potential, ±0.05 eV/atom)

### BaSrYbReO6
Space group F-43m (No. 216), 40 atoms in the conventional cell
Cell: a = 8.237 Å
Ba ×4 at 0.5000 0.0000 0.5000
Sr ×4 at 0.5000 0.5000 0.5000
Yb ×4 at 0.2500 0.2500 0.7500
Re ×4 at 0.7500 0.2500 0.7500
O ×24 at 0.7500 0.2500 0.5127
Volume 139.7 Å³ per formula unit, formation energy -2.860 eV/atom

### AlH4P2O8F
Space group Pc (No. 7), 64 atoms in the conventional cell
Cell: a = 8.386 Å, b = 4.768 Å, c = 15.726 Å, β = 99.70 °
Al ×2 at 0.1373 0.5294 0.7996
Al ×2 at 0.8614 0.0287 0.6995
P ×2 at 0.3676 0.0345 0.8630
P ×2 at 0.6306 0.5344 0.6361
P ×2 at 0.1356 0.2853 0.6144
P ×2 at 0.8637 0.7882 0.8851
H ×2 at 0.2093 0.8736 0.5761
H ×2 at 0.7901 0.3775 0.9238
H ×2 at 0.5621 0.0386 0.7879
H ×2 at 0.4361 0.5398 0.7114
H ×2 at 0.1080 0.4859 0.4885
H ×2 at 0.8925 0.9902 0.0107
H ×2 at 0.4908 0.1683 0.9877
H ×2 at 0.5144 0.3315 0.5149
O ×2 at 0.1323 0.5388 0.5500
O ×2 at 0.8676 0.0429 0.9492
O ×2 at 0.4851 0.1671 0.8071
O ×2 at 0.5152 0.6661 0.6931
O ×2 at 0.4686 0.9907 0.9563
O ×2 at 0.5254 0.5157 0.5429
O ×2 at 0.9670 0.1629 0.6090
O ×2 at 0.0319 0.6649 0.8900
O ×2 at 0.2484 0.0673 0.5814
O ×2 at 0.7516 0.5717 0.9195
O ×2 at 0.2354 0.2427 0.8680
O ×2 at 0.7634 0.7413 0.6315
O ×2 at 0.2113 0.3980 0.7005
O ×2 at 0.7873 0.8991 0.7988
O ×2 at 0.3170 0.7475 0.8312
O ×2 at 0.6811 0.2450 0.6658
F ×2 at 0.9562 0.3180 0.7665
F ×2 at 0.0418 0.8175 0.7324
Volume 155.0 Å³ per formula unit, formation energy -2.238 eV/atom

### Li7CoMn4O12
Space group Cm (No. 8), 48 atoms in the conventional cell
Cell: a = 15.374 Å, b = 2.813 Å, c = 9.588 Å, β = 98.52 °
Li ×2 at 0.4131 0.0000 0.7431
Li ×2 at 0.2536 0.0000 0.2533
Li ×2 at 0.0737 0.0000 0.7332
Li ×2 at 0.2434 0.5000 0.7452
Li ×2 at 0.0906 0.5000 0.2588
Li ×2 at 0.4265 0.5000 0.2630
Li ×2 at 0.0008 0.5000 0.5034
Mn ×2 at 0.0001 0.0000 0.0006
Mn ×2 at 0.3368 0.5000 0.5030
Mn ×2 at 0.1664 0.5000 0.9967
Mn ×2 at 0.3333 0.0000 0.0024
Co ×2 at 0.1637 0.0000 0.4972
O ×2 at 0.0327 0.5000 0.8813
O ×2 at 0.3692 0.0000 0.3874
O ×2 at 0.2004 0.0000 0.8800
O ×2 at 0.3665 0.5000 0.8853
O ×2 at 0.2118 0.5000 0.3937
O ×2 at 0.0588 0.0000 0.3874
O ×2 at 0.2870 0.0000 0.6066
O ×2 at 0.1339 0.0000 0.1148
O ×2 at 0.4411 0.5000 0.6143
O ×2 at 0.1301 0.5000 0.6102
O ×2 at 0.4674 0.0000 0.1200
O ×2 at 0.2992 0.5000 0.1192
Volume 205.0 Å³ per formula unit, formation energy -2.048 eV/atom

### CsRbMg14O15
Space group P1 (No. 1), 31 atoms in the conventional cell
Cell: a = 4.025 Å, b = 8.341 Å, c = 10.739 Å, α = 86.78 °, β = 89.68 °, γ = 89.45 °
Cs ×1 at 0.9748 0.4333 0.6138
Rb ×1 at 0.9958 0.8869 0.0802
Mg ×1 at 0.0000 0.5112 0.0298
Mg ×1 at 0.0016 0.0284 0.4937
Mg ×1 at 0.5109 0.2611 0.0305
Mg ×1 at 0.5212 0.7644 0.8924
Mg ×1 at 0.4940 0.2802 0.4265
Mg ×1 at 0.5017 0.7259 0.5069
Mg ×1 at 0.5084 0.0683 0.6991
Mg ×1 at 0.4168 0.4987 0.8183
Mg ×1 at 0.5042 0.0033 0.3096
Mg ×1 at 0.5039 0.5384 0.2568
Mg ×1 at 0.0580 0.1344 0.8665
Mg ×1 at 0.0066 0.7830 0.7018
Mg ×1 at 0.0027 0.2459 0.2421
Mg ×1 at 0.0062 0.7436 0.3294
O ×1 at 0.0026 0.0238 0.7054
O ×1 at 0.0046 0.9977 0.2963
O ×1 at 0.0036 0.5478 0.2091
O ×1 at 0.4504 0.2750 0.7940
O ×1 at 0.5061 0.7067 0.7085
O ×1 at 0.5029 0.2478 0.2288
O ×1 at 0.5062 0.7719 0.2974
O ×1 at 0.4922 0.9924 0.9200
O ×1 at 0.5060 0.5122 0.9975
O ×1 at 0.5011 0.0424 0.5055
O ×1 at 0.4884 0.5086 0.4437
O ×1 at 0.0083 0.2544 0.0256
O ×1 at 0.0231 0.6795 0.8799
O ×1 at 0.9958 0.2563 0.4261
O ×1 at 0.0018 0.7766 0.5146
Volume 360.0 Å³ per formula unit, formation energy -2.630 eV/atom

### MgRh4Mo2O12
Space group P-4 (No. 81), 19 atoms in the conventional cell
Cell: a = 4.674 Å, c = 9.225 Å
Mg ×1 at 0.5000 0.5000 0.0000
Mo ×2 at 0.5000 0.0000 0.7374
Rh ×2 at 0.0000 0.5000 0.5840
Rh ×2 at 0.5000 0.0000 0.0877
O ×4 at 0.1937 0.6950 0.4144
O ×4 at 0.1884 0.6956 0.0885
O ×4 at 0.7933 0.2983 0.7507
Volume 201.5 Å³ per formula unit, formation energy -1.396 eV/atom

### Li2Fe2SnO6
Space group Cmce (No. 64), 44 atoms in the conventional cell
Cell: a = 9.061 Å, b = 5.229 Å, c = 10.078 Å
Li ×8 at 0.7500 0.6118 0.7500
Fe ×8 at 0.6627 0.5000 0.5000
Sn ×4 at 0.5000 0.5000 0.0000
O ×16 at 0.6743 0.6601 0.1087
O ×8 at 0.5000 0.3340 0.5999
Volume 119.4 Å³ per formula unit, formation energy -1.857 eV/atom